Crystal structures (calculated, from a machine-learned potential, ±0.03 eV/atom)

### CsNdO2
Space group P6_3/mmc (No. 194), 8 atoms in the conventional cell
Cell: a = 3.652 Å, c = 13.598 Å
Cs ×2 at 0.6667 0.3333 0.2500; neighbours 6 O at 3.08 Å
Nd ×2 at 0.0000 0.0000 0.5000; neighbours 6 O at 2.40 Å
O ×4 at 0.3333 0.6667 0.0845; neighbours 3 Nd at 2.40 Å, 3 Cs at 3.08 Å
Volume 78.5 Å³ per formula unit, formation energy -2.884 eV/atom
Same arrangement of atoms: CsSmO2, Gd2CBr, CsEuS2, Gd2CI

---

### CsNdSe2O12
Space group P2_1/c (No. 14), 64 atoms in the conventional cell
Cell: a = 6.731 Å, b = 16.353 Å, c = 9.489 Å, β = 93.75 °
Cs ×4 at 0.3894 0.7901 0.2366; neighbours 14 O at 3.11–3.92 Å
Nd ×4 at 0.8914 0.6106 0.0926; neighbours 9 O at 2.33–2.74 Å
Se ×4 at 0.3483 0.5477 0.1486; neighbours 4 O at 1.61–1.67 Å
Se ×4 at 0.9067 0.7919 0.9669; neighbours 4 O at 1.60–1.67 Å
O ×4 at 0.5341 0.5983 0.0892; neighbours 1 Se at 1.63 Å, 1 Nd at 2.41 Å, 2 Cs at 3.59–3.88 Å
O ×4 at 0.2114 0.6098 0.2378; neighbours 1 Se at 1.64 Å, 1 Nd at 2.48 Å, 1 Cs at 3.18 Å
O ×4 at 0.4222 0.4669 0.2341; neighbours 1 Se at 1.61 Å, 1 Cs at 3.16 Å
O ×4 at 0.1842 0.5246 0.0146; neighbours 1 Se at 1.67 Å, 2 Nd at 2.47–2.57 Å
O ×4 at 0.7140 0.7373 0.0143; neighbours 1 Se at 1.66 Å, 1 Nd at 2.48 Å, 2 Cs at 3.25–3.34 Å
O ×4 at 0.8522 0.8193 0.8027; neighbours 1 Se at 1.64 Å, 1 Nd at 2.33 Å, 1 Cs at 3.61 Å
O ×4 at 0.0840 0.7207 0.9788; neighbours 1 Se at 1.67 Å, 1 Nd at 2.50 Å, 2 Cs at 3.19–3.29 Å
O ×4 at 0.9633 0.8679 0.0684; neighbours 1 Se at 1.60 Å, 1 Cs at 3.43 Å
O ×4 at 0.8050 0.8646 0.3247; neighbours 1 Nd at 2.60 Å, 1 Cs at 3.11 Å
O ×4 at 0.7762 0.5081 0.3977; neighbours 2 O at 1.25–1.29 Å, 1 Cs at 3.92 Å
O ×4 at 0.1699 0.9855 0.2238; neighbours 1 O at 1.29 Å, 1 Nd at 2.74 Å, 1 Cs at 3.52 Å
O ×4 at 0.3050 0.9550 0.0315; neighbours 1 O at 1.25 Å, 1 Cs at 3.35 Å
Volume 260.6 Å³ per formula unit, formation energy -1.080 eV/atom

---

### CsNdW2O8
Space group C2/c (No. 15), 48 atoms in the conventional cell
Cell: a = 10.767 Å, b = 10.727 Å, c = 7.637 Å, β = 130.17 °
Cs ×4 at 0.5000 0.6958 0.7500; neighbours 14 O at 2.96–3.91 Å
Nd ×4 at 0.5000 0.2717 0.7500; neighbours 8 O at 2.36–2.71 Å
W ×8 at 0.3090 0.0034 0.7717; neighbours 6 O at 1.77–2.31 Å
O ×8 at 0.3161 0.9336 0.5680; neighbours 2 W at 1.77–2.31 Å, 2 Cs at 2.96 Å
O ×8 at 0.7679 0.1574 0.8626; neighbours 1 W at 1.84 Å, 2 Nd at 2.46–2.71 Å, 2 Cs at 3.15–3.91 Å
O ×8 at 0.5245 0.1054 0.9731; neighbours 2 W at 1.97–2.08 Å, 1 Nd at 2.36 Å, 1 Cs at 3.13 Å
O ×8 at 0.1342 0.9260 0.6990; neighbours 1 W at 1.79 Å, 1 Nd at 2.39 Å, 2 Cs at 3.03–3.37 Å
Volume 168.5 Å³ per formula unit, formation energy -2.713 eV/atom

---

### Cs3NdP2S8
Space group P2_1/c (No. 14), 56 atoms in the conventional cell
Cell: a = 15.241 Å, b = 6.866 Å, c = 19.769 Å, β = 130.36 °
Cs ×4 at 0.6559 0.2392 0.8785; neighbours 9 S at 3.43–3.72 Å
Cs ×4 at 0.5556 0.2467 0.6056; neighbours 10 S at 3.46–4.10 Å
Cs ×4 at 0.0786 0.2543 0.9742; neighbours 11 S at 3.41–4.08 Å
Nd ×4 at 0.8497 0.7666 0.7282; neighbours 8 S at 2.86–3.14 Å
P ×4 at 0.6907 0.7424 0.7766; neighbours 4 S at 2.00–2.06 Å
P ×4 at 0.1572 0.7742 0.3749; neighbours 4 S at 2.03–2.05 Å
S ×4 at 0.6126 0.7363 0.8279; neighbours 1 P at 2.00 Å, 5 Cs at 3.43–3.69 Å
S ×4 at 0.0584 0.7504 0.4102; neighbours 1 P at 2.04 Å, 1 Nd at 2.87 Å, 4 Cs at 3.57–3.97 Å
S ×4 at 0.2528 0.9718 0.9111; neighbours 1 P at 2.03 Å, 1 Nd at 2.92 Å, 4 Cs at 3.50–4.10 Å
S ×4 at 0.7919 0.9868 0.8174; neighbours 1 P at 2.06 Å, 1 Nd at 2.86 Å, 4 Cs at 3.47–3.81 Å
S ×4 at 0.7951 0.5056 0.8142; neighbours 1 P at 2.05 Å, 1 Nd at 2.94 Å, 4 Cs at 3.60–3.74 Å
S ×4 at 0.2638 0.4901 0.9335; neighbours 1 P at 2.04 Å, 1 Nd at 2.90 Å, 4 Cs at 3.59–3.80 Å
S ×4 at 0.0465 0.8324 0.2414; neighbours 1 P at 2.05 Å, 2 Nd at 2.92–3.04 Å, 1 Cs at 3.41 Å
S ×4 at 0.4101 0.2516 0.3584; neighbours 1 P at 2.04 Å, 1 Nd at 3.14 Å, 4 Cs at 3.46–3.84 Å
Volume 394.1 Å³ per formula unit, formation energy -1.308 eV/atom


### CsNdS2
Space group R-3m (No. 166), 12 atoms in the conventional cell
Cell: a = 4.185 Å, c = 23.922 Å
Cs ×3 at 0.0000 0.0000 0.0000
Nd ×3 at 0.3333 0.6667 0.1667
S ×6 at 0.6667 0.3333 0.1043
Volume 120.9 Å³ per formula unit, formation energy -2.129 eV/atom
Same arrangement of atoms: TlErO2, KYO2, TlYO2, RbTbS2

### CsNd5Se8
Space group I-4 (No. 82), 28 atoms in the conventional cell
Cell: a = 9.045 Å, c = 8.894 Å
Cs ×2 at 0.5000 0.0000 0.7500
Nd ×8 at 0.2547 0.6339 0.6215
Nd ×2 at 0.0000 0.0000 0.5000
Se ×8 at 0.1565 0.9158 0.8049
Se ×8 at 0.9277 0.6858 0.5651
Volume 363.8 Å³ per formula unit, formation energy -2.086 eV/atom
Same arrangement of atoms: AgSm5S8, AgPr5S8, La5SmS8

### CsNdTe4
Space group P-1 (No. 2), 6 atoms in the conventional cell
Cell: a = 4.274 Å, b = 5.926 Å, c = 9.522 Å, α = 75.33 °, β = 83.60 °, γ = 78.75 °
Cs ×1 at 0.5000 0.0000 0.5000
Nd ×1 at 0.5000 0.5000 0.0000
Te ×2 at 0.9445 0.9035 0.8415
Te ×2 at 0.0568 0.4823 0.7464
Volume 228.3 Å³ per formula unit, formation energy -1.043 eV/atom

### CsNdTe2
Space group R-3m (No. 166), 12 atoms in the conventional cell
Cell: a = 4.590 Å, c = 26.348 Å
Cs ×3 at 0.0000 0.0000 0.5000
Nd ×3 at 0.3333 0.6667 0.6667
Te ×6 at 0.3333 0.6667 0.3988
Volume 160.3 Å³ per formula unit, formation energy -1.656 eV/atom